# Relaxed crystal structures (calculated, from a machine-learned potential, ±0.05 eV per atom)

### LiNbRu2
Space group Fm-3m (No. 225), 16 atoms in the conventional cell
Cell: a = 6.061 Å
Li ×4 at 0.5000 0.5000 0.0000; neighbours 8 Ru at 2.62 Å, 6 Nb at 3.03 Å
Nb ×4 at 0.5000 0.5000 0.5000; neighbours 8 Ru at 2.62 Å, 6 Li at 3.03 Å
Ru ×8 at 0.7500 0.7500 0.7500; neighbours 4 Nb at 2.62 Å, 4 Li at 2.62 Å, 6 Ru at 3.03 Å
Volume 55.7 Å³ per formula unit, formation energy −0.15 eV per formula unit
Same arrangement of atoms: VFeRu2, Ir2ZnAl, Zr2RhCu, Sr2CaEu

### Na2Re3S6
Space group C2/c (No. 15), 88 atoms in the conventional cell
Cell: a = 15.783 Å, b = 9.570 Å, c = 11.444 Å, β = 92.88 °
Na ×4 at 0.0000 0.5773 0.2500; neighbours 6 S at 2.77–3.25 Å
Na ×4 at 0.0000 0.2108 0.2500; neighbours 8 S at 2.86–3.28 Å
Na ×8 at 0.8777 0.2261 0.9906; neighbours 8 S at 2.85–3.50 Å
Re ×8 at 0.7977 0.3974 0.5853; neighbours 5 S at 2.39–2.48 Å, 4 Re at 2.60–2.62 Å
Re ×8 at 0.7973 0.3175 0.3663; neighbours 5 S at 2.39–2.46 Å, 4 Re at 2.60–2.62 Å
Re ×8 at 0.6552 0.3546 0.4667; neighbours 5 S at 2.39–2.42 Å, 4 Re at 2.60 Å
S ×8 at 0.6625 0.4190 0.6683; neighbours 3 Re at 2.39 Å, 2 Na at 3.04–3.50 Å
S ×8 at 0.0728 0.6512 0.5131; neighbours 3 Re at 2.41–2.43 Å, 3 Na at 3.25–3.29 Å
S ×8 at 0.1608 0.7726 0.2682; neighbours 3 Re at 2.40 Å, 2 Na at 2.99–3.15 Å
S ×8 at 0.7503 0.5447 0.4249; neighbours 3 Re at 2.40–2.42 Å, 2 Na at 2.87–3.04 Å
S ×8 at 0.8650 0.5986 0.6902; neighbours 2 Re at 2.46–2.48 Å, 3 Na at 2.77–2.86 Å
S ×8 at 0.5279 0.4884 0.4186; neighbours 1 S at 2.11 Å, 1 Re at 2.42 Å, 3 Na at 2.88–3.27 Å
Volume 215.8 Å³ per formula unit, formation energy −8.97 eV per formula unit

### Li9Co5Mn2O16
Space group P2 (No. 3), 32 atoms in the conventional cell
Cell: a = 4.853 Å, b = 11.255 Å, c = 4.942 Å, β = 108.64 °
Li ×1 at 0.0000 0.8680 0.0000; neighbours 6 O at 1.96–2.19 Å
Li ×1 at 0.5000 0.7587 0.0000; neighbours 6 O at 2.06–2.19 Å
Li ×1 at 0.0000 0.6357 0.0000; neighbours 6 O at 1.93–2.20 Å
Li ×1 at 0.5000 0.5126 0.0000; neighbours 6 O at 2.01–2.19 Å
Li ×1 at 0.0000 0.3766 0.0000; neighbours 6 O at 2.04–2.08 Å
Li ×1 at 0.5000 0.2416 0.0000; neighbours 6 O at 2.02–2.14 Å
Li ×1 at 0.0000 0.1180 0.0000; neighbours 6 O at 1.95–2.16 Å
Li ×1 at 0.5000 0.9888 0.0000; neighbours 6 O at 2.01–2.20 Å
Li ×1 at 0.5000 0.8713 0.5000; neighbours 6 O at 1.98–2.06 Å
Mn ×1 at 0.0000 0.9950 0.5000; neighbours 6 O at 1.84–1.98 Å
Mn ×1 at 0.5000 0.3757 0.5000; neighbours 6 O at 1.89–1.91 Å
Co ×1 at 0.0000 0.7508 0.5000; neighbours 6 O at 1.92 Å
Co ×1 at 0.5000 0.6275 0.5000; neighbours 6 O at 1.87–1.98 Å
Co ×1 at 0.0000 0.5010 0.5000; neighbours 6 O at 1.89–1.95 Å
Co ×1 at 0.0000 0.2495 0.5000; neighbours 6 O at 1.90–1.93 Å
Co ×1 at 0.5000 0.1239 0.5000; neighbours 6 O at 1.87–1.96 Å
O ×2 at 0.2509 0.0089 0.2757; neighbours 1 Co at 1.87 Å, 1 Mn at 1.90 Å, 4 Li at 1.95–2.19 Å
O ×2 at 0.7802 0.8777 0.2697; neighbours 1 Mn at 1.84 Å, 1 Co at 1.92 Å, 4 Li at 1.96–2.06 Å
O ×2 at 0.2547 0.7422 0.2734; neighbours 2 Co at 1.87–1.92 Å, 4 Li at 1.93–2.08 Å
O ×2 at 0.7638 0.6233 0.2850; neighbours 3 Co at 1.89–1.93 Å, 3 Li at 2.01–2.19 Å
O ×2 at 0.2598 0.4962 0.2776; neighbours 1 Mn at 1.89 Å, 2 Co at 1.92–1.98 Å, 3 Li at 2.04–2.20 Å
O ×2 at 0.7570 0.3745 0.2794; neighbours 1 Mn at 1.90 Å, 2 Co at 1.93 Å, 3 Li at 2.08–2.19 Å
O ×2 at 0.2595 0.2529 0.2788; neighbours 1 Mn at 1.91 Å, 2 Co at 1.91–1.96 Å, 3 Li at 2.07–2.16 Å
O ×2 at 0.7604 0.1271 0.2814; neighbours 2 Co at 1.90 Å, 1 Mn at 1.98 Å, 3 Li at 2.02–2.20 Å
Volume 255.8 Å³ per formula unit, formation energy −60.86 eV per formula unit

### TiMnAs
Space group P-62m (No. 189), 9 atoms in the conventional cell
Cell: a = 6.427 Å, c = 3.534 Å
Ti ×3 at 0.5892 0.0000 0.5000; neighbours 5 As at 2.63 Å, 6 Mn at 2.81–2.90 Å, 6 Ti at 3.36–3.53 Å
Mn ×3 at 0.2498 0.0000 0.0000; neighbours 4 As at 2.39–2.46 Å, 4 Mn at 2.78–3.53 Å, 6 Ti at 2.81–2.90 Å
As ×2 at 0.3333 0.6667 0.0000; neighbours 3 Mn at 2.46 Å, 6 Ti at 2.63 Å
As ×1 at 0.0000 0.0000 0.5000; neighbours 6 Mn at 2.39 Å, 3 Ti at 2.64 Å
Volume 42.1 Å³ per formula unit, formation energy −2.27 eV per formula unit
Same arrangement of atoms: ScRuP, TaMnGe

### MgHo5
Space group R32 (No. 155), 18 atoms in the conventional cell
Cell: a = 6.015 Å, c = 16.681 Å
Ho ×9 at 0.0056 0.6723 0.8333; neighbours 2 Mg at 3.42 Å, 10 Ho at 3.43–3.53 Å
Ho ×6 at 0.6667 0.3333 0.6673; neighbours 9 Ho at 3.43–3.47 Å, 3 Mg at 3.47 Å
Mg ×3 at 0.3333 0.6667 0.6667; neighbours 12 Ho at 3.42–3.47 Å
Volume 174.2 Å³ per formula unit, formation energy 0.08 eV per formula unit
Same arrangement of atoms: MgCu5, MgYb5, MgNi5, MgDy5

### Li5Co3O8
Space group R-3m (No. 166), 48 atoms in the conventional cell
Cell: a = 5.592 Å, c = 13.876 Å
Li ×9 at 0.5000 0.0000 0.0000; neighbours 6 O at 2.06–2.10 Å
Li ×3 at 0.0000 0.0000 0.0000; neighbours 6 O at 2.00 Å
Li ×3 at 0.3333 0.6667 0.1667; neighbours 6 O at 1.98 Å
Co ×9 at 0.3333 0.1667 0.1667; neighbours 6 O at 1.88–1.91 Å
O ×18 at 0.1579 0.8421 0.0929; neighbours 2 Co at 1.88 Å, 4 Li at 1.98–2.10 Å
O ×6 at 0.6667 0.3333 0.0927; neighbours 3 Co at 1.91 Å, 3 Li at 2.06 Å
Volume 125.2 Å³ per formula unit, formation energy −27.57 eV per formula unit
Same arrangement of atoms: Li5Ti3O8

* * *

# Relaxed crystal structures (±0.05 eV/atom)

MgCe
Space group C2/m (No. 12), 12 atoms in the conventional cell
Cell: a = 11.487 Å, b = 5.337 Å, c = 6.789 Å, β = 123.85 °
Ce ×2 at 0.5000 0.5000 0.5000; neighbours 8 Mg at 3.39–3.79 Å, 6 Ce at 3.42–3.78 Å
Ce ×4 at 0.6561 0.0000 0.3192; neighbours 8 Mg at 3.27–4.08 Å, 6 Ce at 3.42–3.79 Å
Mg ×4 at 0.8048 0.5000 0.1452; neighbours 3 Mg at 3.06–3.13 Å, 8 Ce at 3.41–3.79 Å
Mg ×2 at 0.5000 0.5000 0.0000; neighbours 2 Mg at 3.06 Å, 8 Ce at 3.27–4.08 Å
Volume 57.6 Å³ per formula unit, formation energy -0.035 eV/atom

---

Na5Ga3GeP6O24
Space group P1 (No. 1), 117 atoms in the conventional cell
Cell: a = 8.513 Å, b = 8.518 Å, c = 21.258 Å, α = 89.86 °, β = 89.82 °, γ = 60.02 °
Na: neighbours 6 to 9 O at 2.26–3.03 Å
Ga: neighbours 6 O at 1.85–2.08 Å
Ge: neighbours 6 O at 1.81–1.94 Å
P: neighbours 4 O at 1.50–1.58 Å
O: neighbours 1 P at 1.50–1.58 Å, 0 to 1 Ga at 1.85–2.08 Å, 0 to 3 Na at 2.26–3.03 Å, 0 to 1 Ge at 1.81–1.94 Å
Volume 445.1 Å³ per formula unit, formation energy -2.461 eV/atom

---

Pt6GaGe
Space group I-42m (No. 121), 16 atoms in the conventional cell
Cell: a = 5.447 Å, c = 7.964 Å
Ga ×2 at 0.5000 0.5000 0.0000; neighbours 12 Pt at 2.53–3.04 Å
Ge ×2 at 0.5000 0.5000 0.5000; neighbours 12 Pt at 2.48–3.09 Å
Pt ×8 at 0.6972 0.6972 0.7455; neighbours 2 Ge at 2.48–3.09 Å, 2 Ga at 2.53–3.04 Å, 9 Pt at 2.77–3.04 Å
Pt ×4 at 0.5000 0.0000 0.0000; neighbours 2 Ga at 2.72 Å, 2 Ge at 2.72 Å, 8 Pt at 2.77–2.83 Å
Volume 118.1 Å³ per formula unit, formation energy -0.394 eV/atom

---

Eu2CdGa
Space group Fm-3m (No. 225), 16 atoms in the conventional cell
Cell: a = 7.700 Å
Eu ×8 at 0.2500 0.7500 0.2500; neighbours 4 Ga at 3.33 Å, 4 Cd at 3.33 Å, 6 Eu at 3.85 Å
Cd ×4 at 0.0000 0.0000 0.0000; neighbours 8 Eu at 3.33 Å
Ga ×4 at 0.5000 0.0000 0.0000; neighbours 8 Eu at 3.33 Å
Volume 114.1 Å³ per formula unit, formation energy -0.397 eV/atom

---

CuCrO4
Space group P2_1/c (No. 14), 48 atoms in the conventional cell
Cell: a = 6.411 Å, b = 8.360 Å, c = 11.469 Å, β = 92.51 °
Cr ×4 at 0.1125 0.5602 0.3508; neighbours 4 O at 1.62–1.71 Å
Cr ×4 at 0.5933 0.8898 0.6398; neighbours 4 O at 1.61–1.73 Å
Cu ×4 at 0.7753 0.8400 0.3783; neighbours 5 O at 1.91–2.06 Å
Cu ×4 at 0.3662 0.9728 0.1079; neighbours 5 O at 1.92–2.15 Å
O ×4 at 0.0463 0.7540 0.8802; neighbours 1 Cr at 1.65 Å, 1 Cu at 1.91 Å
O ×4 at 0.6559 0.0110 0.0796; neighbours 1 Cr at 1.71 Å, 2 Cu at 1.93–2.15 Å
O ×4 at 0.2124 0.3701 0.9466; neighbours 1 Cr at 1.63 Å, 1 Cu at 2.02 Å
O ×4 at 0.0711 0.9354 0.1102; neighbours 1 Cr at 1.65 Å, 1 Cu at 1.92 Å
O ×4 at 0.5022 0.0750 0.6312; neighbours 1 Cr at 1.66 Å, 1 Cu at 1.91 Å
O ×4 at 0.3312 0.1491 0.2167; neighbours 1 Cr at 1.73 Å, 2 Cu at 1.95–2.03 Å
O ×4 at 0.8630 0.4599 0.7882; neighbours 1 Cr at 1.62 Å, 1 Cu at 2.06 Å
O ×4 at 0.4127 0.7357 0.1001; neighbours 1 Cr at 1.61 Å, 1 Cu at 2.01 Å
Volume 76.8 Å³ per formula unit, formation energy -1.291 eV/atom

---

Ca2IrWO6
Space group P2_1/c (No. 14), 20 atoms in the conventional cell
Cell: a = 5.366 Å, b = 5.586 Å, c = 9.367 Å, β = 124.39 °
Ca ×4 at 0.7321 0.5516 0.2466; neighbours 8 O at 2.28–2.85 Å
Ir ×2 at 0.5000 0.0000 0.0000; neighbours 6 O at 2.06–2.07 Å
W ×2 at 0.0000 0.0000 0.5000; neighbours 6 O at 1.93–1.98 Å
O ×4 at 0.1429 0.0454 0.7444; neighbours 1 W at 1.98 Å, 1 Ir at 2.07 Å, 2 Ca at 2.28–2.34 Å
O ×4 at 0.7409 0.2857 0.4377; neighbours 1 W at 1.98 Å, 1 Ir at 2.07 Å, 3 Ca at 2.31–2.85 Å
O ×4 at 0.3296 0.3012 0.0422; neighbours 1 W at 1.93 Å, 1 Ir at 2.06 Å, 3 Ca at 2.37–2.66 Å
Volume 115.9 Å³ per formula unit, formation energy -2.316 eV/atom

---

Sm2USe5
Space group Pnma (No. 62), 32 atoms in the conventional cell
Cell: a = 12.240 Å, b = 8.315 Å, c = 7.731 Å
Sm ×8 at 0.1782 0.4989 0.0230; neighbours 8 Se at 2.95–3.15 Å
U ×4 at 0.0082 0.7500 0.5752; neighbours 8 Se at 2.77–3.80 Å
Se ×8 at 0.9022 0.9555 0.3341; neighbours 2 U at 2.77–2.84 Å, 2 Sm at 2.95–2.98 Å
Se ×4 at 0.1849 0.7500 0.3286; neighbours 1 U at 2.88 Å, 4 Sm at 3.06–3.15 Å
Se ×4 at 0.0010 0.7500 0.9588; neighbours 1 U at 2.97 Å, 4 Sm at 3.02–3.05 Å
Se ×4 at 0.7835 0.7500 0.6968; neighbours 2 U at 2.91–3.80 Å, 4 Sm at 2.99–3.03 Å
Volume 196.7 Å³ per formula unit, formation energy -1.968 eV/atom

---

LaMoN3
Space group Ama2 (No. 40), 20 atoms in the conventional cell
Cell: a = 3.981 Å, b = 14.126 Å, c = 5.718 Å
La ×4 at 0.2500 0.1733 0.2175; neighbours 7 N at 2.43–2.90 Å
Mo ×4 at 0.2500 0.4125 0.1620; neighbours 5 N at 1.78–2.08 Å
N ×4 at 0.7500 0.1425 0.9428; neighbours 1 Mo at 1.78 Å, 3 La at 2.57–2.90 Å
N ×4 at 0.7500 0.4426 0.0978; neighbours 3 Mo at 2.07 Å, 1 La at 2.72 Å
N ×4 at 0.7500 0.1870 0.4590; neighbours 1 Mo at 1.82 Å, 3 La at 2.43–2.46 Å
Volume 80.4 Å³ per formula unit, formation energy -0.828 eV/atom